Relaxed crystal structure (computed, ±0.05 eV per atom)

### ErSi
Space group Cmcm (No. 63), 8 atoms in the conventional cell
Cell: a = 4.177 Å, b = 10.350 Å, c = 3.793 Å
Er ×4 at 0.0000 0.3593 0.2500
Si ×4 at 0.0000 0.0772 0.2500
Volume 41.0 Å³ per formula unit, formation energy -1.79 eV per formula unit